## Crystal structures (computed, ±0.07 eV/atom)

Na2AlCrP4O14
Space group P2_1 (No. 4), 44 atoms in the conventional cell
Cell: a = 7.226 Å, b = 7.706 Å, c = 9.373 Å, β = 111.76 °
Na ×2 at 0.2901 0.4756 0.0443; neighbours 8 O at 2.30–2.96 Å
Na ×2 at 0.7092 0.5239 0.4549; neighbours 8 O at 2.39–2.98 Å
Al ×2 at 0.7409 0.9906 0.5018; neighbours 6 O at 1.85–1.94 Å
Cr ×2 at 0.2600 0.0070 0.9963; neighbours 6 O at 1.92–2.02 Å
P ×2 at 0.9216 0.7562 0.7926; neighbours 4 O at 1.49–1.60 Å
P ×2 at 0.0697 0.2482 0.7012; neighbours 4 O at 1.49–1.60 Å
P ×2 at 0.3246 0.7077 0.7913; neighbours 4 O at 1.50–1.61 Å
P ×2 at 0.6684 0.2887 0.7024; neighbours 4 O at 1.50–1.61 Å
O ×2 at 0.4652 0.5828 0.9021; neighbours 1 P at 1.50 Å, 1 Cr at 1.95 Å, 1 Na at 2.30 Å
O ×2 at 0.5209 0.4135 0.5974; neighbours 1 P at 1.50 Å, 1 Al at 1.87 Å, 1 Na at 2.39 Å
O ×2 at 0.1181 0.6511 0.8057; neighbours 2 P at 1.60 Å, 1 Na at 2.51 Å
O ×2 at 0.8728 0.3535 0.6888; neighbours 2 P at 1.60 Å, 1 Na at 2.45 Å
O ×2 at 0.8067 0.6359 0.8537; neighbours 1 P at 1.49 Å, 1 Cr at 1.92 Å, 1 Na at 2.96 Å
O ×2 at 0.1786 0.3678 0.6345; neighbours 1 P at 1.49 Å, 1 Al at 1.85 Å, 1 Na at 2.98 Å
O ×2 at 0.3085 0.6925 0.6266; neighbours 1 P at 1.51 Å, 1 Al at 1.92 Å, 1 Na at 2.66 Å
O ×2 at 0.6878 0.2945 0.8687; neighbours 1 P at 1.51 Å, 1 Cr at 2.02 Å, 1 Na at 2.58 Å
O ×2 at 0.8059 0.7920 0.6251; neighbours 1 P at 1.51 Å, 1 Al at 1.87 Å, 1 Na at 2.54 Å
O ×2 at 0.1901 0.2177 0.8697; neighbours 1 P at 1.51 Å, 1 Cr at 1.96 Å, 1 Na at 2.50 Å
O ×2 at 0.9877 0.9191 0.8897; neighbours 1 P at 1.52 Å, 1 Cr at 1.97 Å, 1 Na at 2.35 Å
O ×2 at 0.0012 0.0827 0.6090; neighbours 1 P at 1.52 Å, 1 Al at 1.91 Å, 1 Na at 2.42 Å
O ×2 at 0.3588 0.8964 0.8431; neighbours 1 P at 1.52 Å, 1 Cr at 2.01 Å, 2 Na at 2.44–2.83 Å
O ×2 at 0.6400 0.1027 0.6436; neighbours 1 P at 1.52 Å, 1 Al at 1.94 Å, 2 Na at 2.42–2.95 Å
Volume 242.4 Å³ per formula unit, formation energy -2.690 eV/atom

Na4Al3CrP8O28
Space group P1 (No. 1), 44 atoms in the conventional cell
Cell: a = 7.203 Å, b = 7.676 Å, c = 9.330 Å, α = 90.10 °, β = 111.78 °, γ = 90.13 °
Na ×1 at 0.2917 0.5238 0.2954; neighbours 8 O at 2.37–2.95 Å
Na ×1 at 0.7104 0.0251 0.2043; neighbours 8 O at 2.36–2.94 Å
Na ×1 at 0.7094 0.4737 0.7055; neighbours 8 O at 2.35–2.93 Å
Na ×1 at 0.2902 0.9772 0.7962; neighbours 8 O at 2.30–2.97 Å
Al ×1 at 0.2596 0.5097 0.7472; neighbours 6 O at 1.85–1.95 Å
Al ×1 at 0.2606 0.9901 0.2476; neighbours 6 O at 1.85–1.96 Å
Al ×1 at 0.7415 0.4908 0.2524; neighbours 6 O at 1.84–1.93 Å
Cr ×1 at 0.7393 0.0070 0.7539; neighbours 6 O at 1.92–2.01 Å
P ×1 at 0.9310 0.2478 0.0496; neighbours 4 O at 1.49–1.60 Å
P ×1 at 0.0738 0.7463 0.4535; neighbours 4 O at 1.49–1.61 Å
P ×1 at 0.0760 0.7526 0.9541; neighbours 4 O at 1.49–1.60 Å
P ×1 at 0.9244 0.2579 0.5445; neighbours 4 O at 1.49–1.60 Å
P ×1 at 0.3308 0.2912 0.0452; neighbours 4 O at 1.50–1.61 Å
P ×1 at 0.6700 0.7896 0.4524; neighbours 4 O at 1.50–1.61 Å
P ×1 at 0.6709 0.7062 0.9569; neighbours 4 O at 1.50–1.61 Å
P ×1 at 0.3245 0.2092 0.5435; neighbours 4 O at 1.50–1.61 Å
O ×1 at 0.3097 0.3034 0.8782; neighbours 1 P at 1.51 Å, 1 Al at 1.95 Å, 1 Na at 2.60 Å
O ×1 at 0.6852 0.7952 0.6183; neighbours 1 P at 1.51 Å, 1 Cr at 2.00 Å, 1 Na at 2.59 Å
O ×1 at 0.6907 0.6919 0.1230; neighbours 1 P at 1.51 Å, 1 Al at 1.91 Å, 1 Na at 2.65 Å
O ×1 at 0.3111 0.1958 0.3784; neighbours 1 P at 1.51 Å, 1 Al at 1.94 Å, 1 Na at 2.62 Å
O ×1 at 0.8100 0.2176 0.8806; neighbours 1 P at 1.51 Å, 1 Cr at 1.95 Å, 1 Na at 2.49 Å
O ×1 at 0.1933 0.7106 0.6217; neighbours 1 P at 1.51 Å, 1 Al at 1.89 Å, 1 Na at 2.54 Å
O ×1 at 0.1936 0.7885 0.1226; neighbours 1 P at 1.51 Å, 1 Al at 1.89 Å, 1 Na at 2.53 Å
O ×1 at 0.8066 0.2934 0.3766; neighbours 1 P at 1.50 Å, 1 Al at 1.86 Å, 1 Na at 2.54 Å
O ×1 at 0.4793 0.4144 0.1530; neighbours 1 P at 1.50 Å, 1 Al at 1.86 Å, 1 Na at 2.37 Å
O ×1 at 0.5240 0.9150 0.3453; neighbours 1 P at 1.50 Å, 1 Al at 1.87 Å, 1 Na at 2.36 Å
O ×1 at 0.5242 0.5831 0.8462; neighbours 1 P at 1.50 Å, 1 Al at 1.87 Å, 1 Na at 2.35 Å
O ×1 at 0.4653 0.0836 0.6537; neighbours 1 P at 1.50 Å, 1 Cr at 1.94 Å, 1 Na at 2.30 Å
O ×1 at 0.0005 0.0818 0.1420; neighbours 1 P at 1.52 Å, 1 Al at 1.90 Å, 1 Na at 2.41 Å
O ×1 at 0.0024 0.5824 0.3577; neighbours 1 P at 1.52 Å, 1 Al at 1.90 Å, 1 Na at 2.41 Å
O ×1 at 0.0116 0.9175 0.8590; neighbours 1 P at 1.52 Å, 1 Cr at 1.97 Å, 1 Na at 2.33 Å
O ×1 at 0.9986 0.4202 0.6423; neighbours 1 P at 1.52 Å, 1 Al at 1.89 Å, 1 Na at 2.40 Å
O ×1 at 0.1271 0.3549 0.0619; neighbours 2 P at 1.60 Å, 1 Na at 2.43 Å
O ×1 at 0.8774 0.8532 0.4420; neighbours 2 P at 1.61 Å, 1 Na at 2.48 Å
O ×1 at 0.8766 0.6483 0.9401; neighbours 2 P at 1.60 Å, 1 Na at 2.46 Å
O ×1 at 0.1171 0.1482 0.5549; neighbours 2 P at 1.60 Å, 1 Na at 2.51 Å
O ×1 at 0.3583 0.1033 0.1014; neighbours 1 P at 1.52 Å, 1 Al at 1.96 Å, 2 Na at 2.43–2.87 Å
O ×1 at 0.6408 0.6026 0.3942; neighbours 1 P at 1.52 Å, 1 Al at 1.93 Å, 2 Na at 2.41–2.93 Å
O ×1 at 0.6390 0.8959 0.9064; neighbours 1 P at 1.52 Å, 1 Cr at 2.01 Å, 2 Na at 2.42–2.81 Å
O ×1 at 0.3554 0.3971 0.6002; neighbours 1 P at 1.52 Å, 1 Al at 1.95 Å, 2 Na at 2.44–2.88 Å
O ×1 at 0.8202 0.3663 0.1162; neighbours 1 P at 1.49 Å, 1 Al at 1.84 Å, 1 Na at 2.94 Å
O ×1 at 0.1849 0.8662 0.3873; neighbours 1 P at 1.49 Å, 1 Al at 1.85 Å, 1 Na at 2.95 Å
O ×1 at 0.1867 0.6318 0.8888; neighbours 1 P at 1.49 Å, 1 Al at 1.85 Å, 1 Na at 2.97 Å
O ×1 at 0.8066 0.1400 0.6059; neighbours 1 P at 1.49 Å, 1 Cr at 1.92 Å, 1 Na at 2.90 Å
Volume 479.0 Å³ per formula unit, formation energy -2.759 eV/atom

NbCrAl
Space group Amm2 (No. 38), 24 atoms in the conventional cell
Cell: a = 8.314 Å, b = 4.981 Å, c = 8.602 Å
Nb ×4 at 0.3090 0.5000 0.8376; neighbours 7 Al at 2.88–3.00 Å, 5 Cr at 2.90–2.95 Å, 4 Nb at 3.02–3.18 Å
Nb ×4 at 0.1837 0.5000 0.1675; neighbours 5 Al at 2.86–2.98 Å, 7 Cr at 2.89–3.00 Å, 4 Nb at 3.02–3.07 Å
Al ×4 at 0.2450 0.5000 0.4946; neighbours 4 Cr at 2.53 Å, 2 Al at 2.60 Å, 6 Nb at 2.86–3.00 Å
Al ×4 at 0.5000 0.7450 0.0890; neighbours 4 Al at 2.44–2.60 Å, 2 Cr at 2.44–2.53 Å, 6 Nb at 2.95–2.98 Å
Cr ×2 at 0.5000 0.5000 0.3348; neighbours 6 Al at 2.44–2.53 Å, 6 Nb at 2.95–3.00 Å
Cr ×4 at 0.0000 0.2610 0.9094; neighbours 4 Cr at 2.38–2.60 Å, 2 Al at 2.53 Å, 6 Nb at 2.89–2.95 Å
Cr ×2 at 0.0000 0.5000 0.6688; neighbours 4 Cr at 2.39–2.58 Å, 2 Al at 2.53 Å, 6 Nb at 2.92–2.95 Å
Volume 44.5 Å³ per formula unit, formation energy -0.202 eV/atom

Nb3Cr8Al
Space group P3m1 (No. 156), 12 atoms in the conventional cell
Cell: a = 4.894 Å, c = 7.997 Å
Nb ×1 at 0.6667 0.3333 0.4417; neighbours 12 Cr at 2.81–2.88 Å, 3 Al at 2.99 Å, 1 Nb at 3.05 Å
Nb ×1 at 0.6667 0.3333 0.0599; neighbours 12 Cr at 2.85–2.89 Å, 4 Nb at 2.99–3.05 Å
Nb ×1 at 0.0000 0.0000 0.9367; neighbours 12 Cr at 2.87 Å, 1 Al at 2.98 Å, 3 Nb at 2.99 Å
Al ×1 at 0.0000 0.0000 0.5639; neighbours 12 Cr at 2.85–2.87 Å, 4 Nb at 2.98 Å
Cr ×1 at 0.3333 0.6667 0.4994; neighbours 6 Cr at 2.45 Å, 3 Nb at 2.86 Å, 3 Al at 2.87 Å
Cr ×1 at 0.3333 0.6667 0.9995; neighbours 6 Cr at 2.47 Å, 6 Nb at 2.87 Å
Cr ×3 at 0.5030 0.0059 0.7479; neighbours 6 Cr at 2.40–2.49 Å, 4 Nb at 2.81–2.88 Å, 2 Al at 2.86 Å
Cr ×3 at 0.1625 0.3250 0.2517; neighbours 6 Cr at 2.39–2.51 Å, 1 Al at 2.85 Å, 5 Nb at 2.87–2.89 Å
Volume 165.9 Å³ per formula unit, formation energy -0.031 eV/atom

NdCr4Al8
Space group I4/mmm (No. 139), 26 atoms in the conventional cell
Cell: a = 8.996 Å, c = 5.077 Å
Nd ×2 at 0.5000 0.5000 0.5000; neighbours 12 Al at 3.06–3.25 Å, 8 Cr at 3.42 Å
Al ×8 at 0.5000 0.8406 0.5000; neighbours 4 Cr at 2.71 Å, 5 Al at 2.74–2.87 Å, 1 Nd at 3.06 Å
Al ×8 at 0.5000 0.2751 0.0000; neighbours 4 Cr at 2.59 Å, 6 Al at 2.74–2.86 Å, 2 Nd at 3.25 Å
Cr ×8 at 0.2500 0.2500 0.7500; neighbours 2 Cr at 2.54 Å, 8 Al at 2.59–2.71 Å, 2 Nd at 3.42 Å
Volume 205.4 Å³ per formula unit, formation energy -0.217 eV/atom

CrNi2Al
Space group Fm-3m (No. 225), 16 atoms in the conventional cell
Cell: a = 5.777 Å
Al ×4 at 0.5000 0.5000 0.0000; neighbours 8 Ni at 2.50 Å, 6 Cr at 2.89 Å
Cr ×4 at 0.5000 0.5000 0.5000; neighbours 8 Ni at 2.50 Å, 6 Al at 2.89 Å
Ni ×8 at 0.7500 0.7500 0.7500; neighbours 4 Cr at 2.50 Å, 4 Al at 2.50 Å, 6 Ni at 2.89 Å
Volume 48.2 Å³ per formula unit, formation energy -0.248 eV/atom

NpCr4Al8
Space group I4/mmm (No. 139), 26 atoms in the conventional cell
Cell: a = 8.920 Å, c = 5.051 Å
Np ×2 at 0.0000 0.0000 0.0000; neighbours 12 Al at 3.03–3.19 Å, 8 Cr at 3.40 Å
Al ×8 at 0.5000 0.8402 0.5000; neighbours 4 Cr at 2.69 Å, 5 Al at 2.75–2.88 Å, 1 Np at 3.03 Å
Al ×8 at 0.5000 0.2806 0.0000; neighbours 4 Cr at 2.58 Å, 6 Al at 2.75–2.88 Å, 2 Np at 3.19 Å
Cr ×8 at 0.2500 0.2500 0.7500; neighbours 2 Cr at 2.53 Å, 8 Al at 2.58–2.69 Å, 2 Np at 3.40 Å
Volume 200.9 Å³ per formula unit, formation energy -0.171 eV/atom

Al2CrO5
Space group Cmcm (No. 63), 32 atoms in the conventional cell
Cell: a = 3.556 Å, b = 9.301 Å, c = 9.433 Å
Al ×8 at 0.0000 0.6411 0.5597; neighbours 6 O at 1.83–2.02 Å
Cr ×4 at 0.0000 0.6834 0.2500; neighbours 6 O at 1.78–2.07 Å
O ×4 at 0.0000 0.7398 0.7500; neighbours 2 Cr at 1.92 Å, 2 Al at 2.02 Å
O ×8 at 0.0000 0.5473 0.1166; neighbours 1 Cr at 1.78 Å, 2 Al at 1.83–1.88 Å
O ×8 at 0.0000 0.8122 0.4283; neighbours 3 Al at 1.83–2.02 Å, 1 Cr at 2.07 Å
Volume 78.0 Å³ per formula unit, formation energy -2.868 eV/atom

---

## Crystal structure (±0.7 kcal/mol per atom)

### AlCrO3
Space group P6_3/mmc (No. 194), 10 atoms in the conventional cell
Cell: a = 3.094 Å, c = 11.628 Å
Al ×2 at 0.0000 0.0000 0.0000
Cr ×2 at 0.3333 0.6667 0.2500
O ×4 at 0.6667 0.3333 0.9221
O ×2 at 0.0000 0.0000 0.7500
Volume 48.2 Å³ per formula unit, formation energy -296 kcal/mol